## Crystal structures (calculated, machine-learned potential, ±0.03 eV/atom)

Li2TiSiO5
Space group P4/nmm (No. 129), 18 atoms in the conventional cell, origin choice 2
Cell: a = 6.421 Å, c = 4.351 Å
Li ×4 at 0.5000 0.5000 0.5000; neighbours 6 O at 2.04–2.44 Å
Ti ×2 at 0.2500 0.2500 0.9017; neighbours 6 O at 1.70–2.65 Å
Si ×2 at 0.2500 0.7500 0.0000; neighbours 4 O at 1.62 Å
O ×2 at 0.2500 0.2500 0.2926; neighbours 2 Ti at 1.70–2.65 Å, 4 Li at 2.44 Å
O ×8 at 0.2500 0.5448 0.7815; neighbours 1 Si at 1.62 Å, 1 Ti at 1.96 Å, 2 Li at 2.04 Å
Volume 89.7 Å³ per formula unit, formation energy -3.019 eV/atom

LiTl6Si2O7
Space group P1 (No. 1), 16 atoms in the conventional cell
Cell: a = 5.001 Å, b = 8.344 Å, c = 8.476 Å, α = 60.96 °, β = 86.26 °, γ = 82.85 °
Li ×1 at 0.6825 0.5074 0.9321; neighbours 2 O at 1.78–1.84 Å
Tl ×1 at 0.7125 0.7609 0.3324; neighbours 3 O at 2.46–2.71 Å
Tl ×1 at 0.7699 0.9195 0.6842; neighbours 2 O at 2.27–2.39 Å
Tl ×1 at 0.6402 0.1714 0.8695; neighbours 1 O at 2.96 Å
Tl ×1 at 0.1635 0.3103 0.6065; neighbours 4 O at 2.34–3.06 Å
Tl ×1 at 0.2167 0.1453 0.2290; neighbours 3 O at 2.36–2.72 Å
Tl ×1 at 0.1802 0.6666 0.0813; neighbours 3 O at 2.45–2.60 Å
Si ×1 at 0.2329 0.6959 0.6578; neighbours 3 O at 1.59 Å
Si ×1 at 0.6782 0.3570 0.3321; neighbours 4 O at 1.62–1.65 Å
O ×1 at 0.4097 0.8650 0.5505; neighbours 1 Si at 1.60 Å, 3 Tl at 2.39–2.72 Å
O ×1 at 0.3333 0.5462 0.8548; neighbours 1 Si at 1.59 Å, 1 Li at 1.84 Å, 1 Tl at 2.60 Å
O ×1 at 0.0983 0.6277 0.5390; neighbours 1 Si at 1.59 Å, 2 Tl at 2.41–2.46 Å
O ×1 at 0.8226 0.1481 0.3980; neighbours 1 Si at 1.63 Å, 2 Tl at 2.27–2.36 Å
O ×1 at 0.7908 0.4948 0.1339; neighbours 1 Si at 1.62 Å, 1 Li at 1.78 Å, 1 Tl at 2.45 Å
O ×1 at 0.7316 0.4210 0.4815; neighbours 1 Si at 1.64 Å, 4 Tl at 2.34–3.06 Å
O ×1 at 0.3483 0.3606 0.3220; neighbours 1 Si at 1.65 Å, 3 Tl at 2.38–2.45 Å
Volume 306.8 Å³ per formula unit, formation energy -1.502 eV/atom